# Crystal structures (calculated, machine-learned potential, ±0.03 eV/atom)

### Li2Mn3VO8
Space group P2_12_12_1 (No. 19), 56 atoms in the conventional cell
Cell: a = 8.032 Å, b = 8.364 Å, c = 8.385 Å
Li ×4 at 0.9944 0.9886 0.0076; neighbours 4 O at 1.95–1.98 Å
Li ×4 at 0.2541 0.2469 0.2440; neighbours 4 O at 1.92–2.01 Å
Mn ×4 at 0.1223 0.6273 0.1327; neighbours 6 O at 1.86–1.93 Å
Mn ×4 at 0.3785 0.8656 0.1181; neighbours 6 O at 1.89–2.25 Å
Mn ×4 at 0.6281 0.1156 0.1195; neighbours 6 O at 1.90–2.21 Å
V ×4 at 0.8613 0.3823 0.1240; neighbours 6 O at 1.71–2.05 Å
O ×4 at 0.1161 0.3988 0.1142; neighbours 2 Mn at 1.92–1.97 Å, 1 Li at 2.01 Å, 1 V at 2.05 Å
O ×4 at 0.8913 0.6131 0.1337; neighbours 2 Mn at 1.86–2.12 Å, 1 Li at 1.92 Å, 1 V at 1.95 Å
O ×4 at 0.6129 0.8634 0.0946; neighbours 3 Mn at 1.89–2.12 Å, 1 Li at 1.98 Å
O ×4 at 0.1367 0.8555 0.1425; neighbours 2 Mn at 1.91–1.95 Å, 1 Li at 1.96 Å, 1 V at 1.97 Å
O ×4 at 0.3929 0.1005 0.1102; neighbours 2 Mn at 1.90–1.97 Å, 1 V at 1.99 Å, 1 Li at 2.00 Å
O ×4 at 0.3612 0.6362 0.1469; neighbours 3 Mn at 1.92–1.97 Å, 1 Li at 1.98 Å
O ×4 at 0.6481 0.3796 0.1156; neighbours 1 V at 1.71 Å, 1 Li at 1.95 Å, 2 Mn at 2.21–2.25 Å
O ×4 at 0.8660 0.1396 0.1375; neighbours 2 Mn at 1.93 Å, 1 Li at 1.96 Å, 1 V at 2.03 Å
Volume 140.8 Å³ per formula unit, formation energy -2.209 eV/atom

### Li2Mn3VO8
Space group C2/m (No. 12), 28 atoms in the conventional cell
Cell: a = 10.153 Å, b = 5.684 Å, c = 5.746 Å, β = 123.55 °
Li ×4 at 0.6168 0.5000 0.3706; neighbours 4 O at 1.94–2.00 Å
Mn ×4 at 0.7500 0.7500 0.0000; neighbours 6 O at 1.90–1.93 Å
Mn ×2 at 0.0000 0.5000 0.5000; neighbours 6 O at 1.93–2.17 Å
V ×2 at 0.0000 0.5000 0.0000; neighbours 6 O at 1.96–2.03 Å
O ×4 at 0.7453 0.5000 0.2146; neighbours 3 Mn at 1.90–2.17 Å, 1 Li at 1.95 Å
O ×4 at 0.7605 0.5000 0.7866; neighbours 2 Mn at 1.92 Å, 1 Li at 2.00 Å, 1 V at 2.03 Å
O ×8 at 0.9771 0.7284 0.2310; neighbours 2 Mn at 1.93 Å, 1 Li at 1.94 Å, 1 V at 1.96 Å
Volume 138.2 Å³ per formula unit, formation energy -2.200 eV/atom

### LiMnVO4
Space group P4_322 (No. 95), 28 atoms in the conventional cell
Cell: a = 5.972 Å, c = 8.196 Å
Li ×4 at 0.5000 0.7554 0.0000; neighbours 6 O at 2.07–2.13 Å
Mn ×4 at 0.7551 0.7551 0.6250; neighbours 4 O at 1.98–2.02 Å
V ×4 at 0.0000 0.2785 0.5000; neighbours 6 O at 1.74–2.10 Å
O ×8 at 0.5409 0.7724 0.2570; neighbours 1 V at 1.74 Å, 1 Mn at 2.02 Å, 2 Li at 2.07–2.12 Å
O ×8 at 0.7706 0.9855 0.0255; neighbours 2 V at 1.87–2.10 Å, 1 Mn at 1.98 Å, 1 Li at 2.13 Å
Volume 73.1 Å³ per formula unit, formation energy -2.330 eV/atom